# Relaxed crystal structure (computed, machine-learned potential, ±3 kJ/mol per atom)

### MgCr2N2O14
Space group P-1 (No. 2), 38 atoms in the conventional cell
Cell: a = 7.670 Å, b = 8.705 Å, c = 10.487 Å, α = 89.37 °, β = 89.14 °, γ = 72.47 °
Mg ×1 at 0.0000 0.5000 0.5000; neighbours 6 O at 1.95–2.36 Å
Mg ×1 at 0.5000 0.0000 0.0000; neighbours 6 O at 1.95–2.36 Å
Cr ×2 at 0.4621 0.0925 0.3148; neighbours 4 O at 1.59–1.92 Å
Cr ×2 at 0.0416 0.4074 0.8146; neighbours 4 O at 1.59–1.92 Å
N ×2 at 0.9829 0.0509 0.5341; neighbours 1 N at 1.11 Å
N ×2 at 0.5168 0.4485 0.0323; neighbours 1 N at 1.09 Å
O ×2 at 0.6685 0.0886 0.3330; neighbours 1 Cr at 1.59 Å
O ×2 at 0.8355 0.4095 0.8351; neighbours 1 Cr at 1.59 Å
O ×2 at 0.9228 0.4412 0.1192; neighbours 1 Cr at 1.59 Å
O ×2 at 0.5737 0.0587 0.6170; neighbours 1 Cr at 1.59 Å
O ×2 at 0.1526 0.2961 0.3981; neighbours 1 O at 1.32 Å, 1 Mg at 2.10 Å
O ×2 at 0.3502 0.2059 0.8985; neighbours 1 O at 1.32 Å, 1 Mg at 2.10 Å
O ×2 at 0.3284 0.2816 0.4062; neighbours 1 O at 1.32 Å, 1 Cr at 1.92 Å
O ×2 at 0.1746 0.2177 0.9060; neighbours 1 O at 1.32 Å, 1 Cr at 1.92 Å
O ×2 at 0.8412 0.1350 0.0708; neighbours 1 O at 1.21 Å
O ×2 at 0.6546 0.3687 0.5824; neighbours 1 O at 1.21 Å
O ×2 at 0.7535 0.3908 0.4983; neighbours 1 O at 1.21 Å, 1 Mg at 2.36 Å
O ×2 at 0.7473 0.1076 0.9882; neighbours 1 O at 1.21 Å, 1 Mg at 2.36 Å
O ×2 at 0.4095 0.1040 0.1620; neighbours 1 Cr at 1.65 Å, 1 Mg at 1.95 Å
O ×2 at 0.0964 0.3981 0.6612; neighbours 1 Cr at 1.65 Å, 1 Mg at 1.95 Å
Volume 333.8 Å³ per formula unit, formation energy −1505 kJ/mol

---

# Relaxed crystal structures (±5 kJ/mol per atom)

### NaMg14Cr
Space group P-6m2 (No. 187), 16 atoms in the conventional cell
Cell: a = 6.381 Å, c = 10.240 Å
Na ×1 at 0.0000 0.0000 0.0000
Mg ×3 at 0.0047 0.5023 0.0000
Mg ×3 at 0.9973 0.4987 0.5000
Mg ×6 at 0.1652 0.8348 0.2598
Mg ×2 at 0.6667 0.3333 0.2460
Cr ×1 at 0.0000 0.0000 0.5000
Volume 361.1 Å³ per formula unit, formation energy 140 kJ/mol
Same arrangement of atoms: LiMg14Ce, Mg14HfSb, CaMg14Fe, Mg14NiAl

### NaMg6CrO8
Space group P4/mmm (No. 123), 16 atoms in the conventional cell
Cell: a = 4.185 Å, c = 8.484 Å
Na ×1 at 0.0000 0.0000 0.0000
Mg ×1 at 0.0000 0.0000 0.5000
Mg ×1 at 0.5000 0.5000 0.5000
Mg ×4 at 0.5000 0.0000 0.7507
Cr ×1 at 0.5000 0.5000 0.0000
O ×2 at 0.0000 0.0000 0.7359
O ×2 at 0.5000 0.5000 0.7621
O ×2 at 0.5000 0.0000 0.0000
O ×2 at 0.5000 0.0000 0.5000
Volume 148.6 Å³ per formula unit, formation energy -4341 kJ/mol
Same arrangement of atoms: Mg6ZnTiO8, SrMg6VO8, Mg6ZnNbO8, Mg6ZnVO8

### NaMgCr3O8
Space group P1 (No. 1), 13 atoms in the conventional cell
Cell: a = 4.876 Å, b = 5.344 Å, c = 7.438 Å, α = 77.35 °, β = 78.46 °, γ = 63.96 °
Na ×1 at 0.4342 0.4180 0.1553
Mg ×1 at 0.7485 0.9774 0.8539
Cr ×1 at 0.2000 0.3878 0.6846
Cr ×1 at 0.9657 0.0716 0.4728
Cr ×1 at 0.7259 0.7426 0.2834
O ×1 at 0.0159 0.1635 0.7078
O ×1 at 0.0025 0.4143 0.3436
O ×1 at 0.8707 0.9931 0.2518
O ×1 at 0.9368 0.7383 0.6501
O ×1 at 0.3976 0.8478 0.4240
O ×1 at 0.5187 0.2728 0.5345
O ×1 at 0.3528 0.3219 0.8833
O ×1 at 0.6557 0.7383 0.0696
Volume 168.7 Å³ per formula unit, formation energy -2545 kJ/mol

### Na4MgCr2O8
Space group P1 (No. 1), 15 atoms in the conventional cell
Cell: a = 5.303 Å, b = 5.423 Å, c = 8.383 Å, α = 86.21 °, β = 74.37 °, γ = 63.10 °
Na ×1 at 0.5365 0.7821 0.7274
Na ×1 at 0.9871 0.0571 0.6242
Na ×1 at 0.1671 0.9094 0.1405
Na ×1 at 0.6146 0.2492 0.0656
Mg ×1 at 0.3569 0.4536 0.4715
Cr ×1 at 0.2108 0.3986 0.8129
Cr ×1 at 0.7580 0.6263 0.2936
O ×1 at 0.0782 0.1748 0.8924
O ×1 at 0.3132 0.5572 0.9274
O ×1 at 0.5163 0.2137 0.6494
O ×1 at 0.0131 0.6194 0.6835
O ×1 at 0.0877 0.5652 0.3205
O ×1 at 0.4607 0.7715 0.4688
O ×1 at 0.7439 0.3119 0.2865
O ×1 at 0.6561 0.8101 0.1358
Volume 206.6 Å³ per formula unit, formation energy -2971 kJ/mol